Crystal structures (calculated, ±1.2 kcal/mol per atom)

Nb2Al
Space group P4_2/mnm (No. 136), 30 atoms in the conventional cell
Cell: a = 9.929 Å, c = 5.148 Å
Nb ×4 at 0.1030 0.1030 0.0000; neighbours 9 Nb at 2.76–3.29 Å, 6 Al at 2.95–3.04 Å
Nb ×8 at 0.3724 0.0359 0.0000; neighbours 10 Nb at 2.63–3.18 Å, 4 Al at 2.79–2.81 Å
Nb ×8 at 0.3186 0.3186 0.7482; neighbours 9 Nb at 2.56–3.29 Å, 5 Al at 2.86–2.90 Å
Al ×2 at 0.5000 0.5000 0.0000; neighbours 4 Al at 2.69 Å, 8 Nb at 2.86–2.95 Å
Al ×8 at 0.2380 0.5670 0.0000; neighbours 2 Al at 2.69–2.74 Å, 10 Nb at 2.79–3.04 Å
Volume 50.8 Å³ per formula unit, formation energy -21 kcal/mol

CeSe2
Space group Ia-3 (No. 206), 72 atoms in the conventional cell
Cell: a = 12.981 Å
Ce ×24 at 0.5000 0.2500 0.7001; neighbours 6 Se at 2.82–2.85 Å
Se ×48 at 0.3683 0.0843 0.6410; neighbours 3 Ce at 2.82–2.85 Å
Volume 91.1 Å³ per formula unit, formation energy -109 kcal/mol

LiFe2F7
Space group P2_1/c (No. 14), 40 atoms in the conventional cell
Cell: a = 12.569 Å, b = 4.935 Å, c = 7.246 Å, β = 94.96 °
Li ×4 at 0.9197 0.7517 0.1781; neighbours 5 F at 1.88–2.16 Å
Fe ×4 at 0.8190 0.2440 0.3617; neighbours 6 F at 1.86–1.99 Å
Fe ×4 at 0.6066 0.7497 0.2824; neighbours 6 F at 1.92–1.94 Å
F ×4 at 0.8881 0.9257 0.4409; neighbours 1 Fe at 1.86 Å, 2 Li at 1.94–2.16 Å
F ×4 at 0.9464 0.4240 0.3166; neighbours 2 Li at 1.88–1.92 Å, 1 Fe at 1.88 Å
F ×4 at 0.8214 0.0959 0.1064; neighbours 2 Fe at 1.94–1.99 Å, 1 Li at 2.14 Å
F ×4 at 0.6827 0.0675 0.3716; neighbours 2 Fe at 1.92 Å
F ×4 at 0.7397 0.5591 0.2589; neighbours 2 Fe at 1.94–1.96 Å
F ×4 at 0.6076 0.6236 0.5327; neighbours 2 Fe at 1.92 Å
F ×4 at 0.5259 0.4378 0.1965; neighbours 2 Fe at 1.92 Å
Volume 111.9 Å³ per formula unit, formation energy -625 kcal/mol

CoFeH18N6Cl6
Space group Pa-3 (No. 205), 128 atoms in the conventional cell
Cell: a = 11.197 Å
Fe ×4 at 0.5000 0.5000 0.5000; neighbours 6 Cl at 2.39 Å
Co ×4 at 0.0000 0.0000 0.0000; neighbours 6 N at 1.96 Å
H ×24 at 0.6086 0.1304 0.6477; neighbours 1 N at 1.02 Å
H ×24 at 0.6798 0.1379 0.5199; neighbours 1 N at 1.02 Å
H ×24 at 0.7150 0.9586 0.4414; neighbours 1 N at 1.02 Å
N ×24 at 0.5967 0.1339 0.5574; neighbours 3 H at 1.02 Å, 1 Co at 1.96 Å
Cl ×24 at 0.9279 0.6337 0.8505; neighbours 1 Fe at 2.39 Å
Volume 351.0 Å³ per formula unit, formation energy -464 kcal/mol

Cs3VCl6O4
Space group P1 (No. 1), 14 atoms in the conventional cell
Cell: a = 6.507 Å, b = 7.338 Å, c = 10.094 Å, α = 111.28 °, β = 105.52 °, γ = 90.01 °
Cs ×1 at 0.9880 0.4762 0.9462; neighbours 8 Cl at 3.40–3.75 Å, 2 O at 3.70–3.78 Å
Cs ×1 at 0.6834 0.6572 0.3132; neighbours 8 Cl at 3.45–3.88 Å, 2 O at 3.88 Å
Cs ×1 at 0.3179 0.2826 0.5646; neighbours 8 Cl at 3.38–3.72 Å, 2 O at 3.42–3.84 Å
V ×1 at 0.3439 0.9977 0.9962; neighbours 2 O at 1.61 Å, 2 Cl at 2.27 Å
Cl ×1 at 0.8273 0.1239 0.5976; neighbours 4 Cs at 3.40–3.54 Å
Cl ×1 at 0.1843 0.4778 0.2999; neighbours 4 Cs at 3.39–3.53 Å
Cl ×1 at 0.8268 0.4734 0.5962; neighbours 4 Cs at 3.40–3.53 Å
Cl ×1 at 0.1848 0.8224 0.3019; neighbours 4 Cs at 3.38–3.52 Å
Cl ×1 at 0.4748 0.7013 0.9301; neighbours 1 V at 2.27 Å, 4 Cs at 3.64–3.87 Å
Cl ×1 at 0.4724 0.2295 0.9304; neighbours 1 V at 2.27 Å, 4 Cs at 3.65–3.88 Å
O ×1 at 0.3918 0.0858 0.1735; neighbours 1 V at 1.61 Å, 1 Cs at 3.84 Å
O ×1 at 0.8604 0.0742 0.1490; neighbours 1 O at 1.21 Å
O ×1 at 0.8563 0.1381 0.2765; neighbours 1 O at 1.21 Å, 3 Cs at 3.42–3.89 Å
O ×1 at 0.0879 0.9602 0.9246; neighbours 1 V at 1.61 Å, 2 Cs at 3.70–3.78 Å
Volume 430.2 Å³ per formula unit, formation energy -464 kcal/mol

Li4Pt3Si
Space group R32 (No. 155), 48 atoms in the conventional cell
Cell: a = 6.886 Å, c = 16.266 Å
Li ×6 at 0.3333 0.6667 0.9416; neighbours 6 Li at 2.57–2.90 Å, 6 Pt at 2.75 Å, 1 Si at 2.83 Å
Li ×18 at 0.3101 0.9042 0.2484; neighbours 6 Pt at 2.54–3.02 Å, 6 Li at 2.57–2.98 Å, 1 Si at 2.75 Å
Si ×6 at 0.3333 0.6667 0.5656; neighbours 6 Pt at 2.37–2.44 Å, 4 Li at 2.75–2.83 Å
Pt ×9 at 0.7261 0.0594 0.1667; neighbours 2 Si at 2.37 Å, 8 Li at 2.60–2.84 Å, 2 Pt at 2.75 Å
Pt ×9 at 0.2622 0.2622 0.0000; neighbours 2 Si at 2.44 Å, 8 Li at 2.54–3.02 Å, 4 Pt at 2.75–3.13 Å
Volume 111.3 Å³ per formula unit, formation energy -114 kcal/mol

Mn2Bi2O5
Space group P-1 (No. 2), 54 atoms in the conventional cell
Cell: a = 9.743 Å, b = 9.912 Å, c = 10.054 Å, α = 106.51 °, β = 96.99 °, γ = 116.46 °
Mn ×2 at 0.5648 0.1433 0.1663; neighbours 6 O at 2.17–2.40 Å
Mn ×2 at 0.6588 0.9573 0.3905; neighbours 5 O at 2.07–2.27 Å
Mn ×2 at 0.4790 0.6664 0.0493; neighbours 6 O at 2.13–2.50 Å
Mn ×2 at 0.1243 0.5267 0.8334; neighbours 5 O at 2.05–2.33 Å
Mn ×2 at 0.2077 0.8045 0.2237; neighbours 6 O at 2.10–2.46 Å
Mn ×2 at 0.0963 0.1535 0.6707; neighbours 5 O at 2.12–2.24 Å
Bi ×2 at 0.2271 0.1537 0.3198; neighbours 4 O at 2.03–2.52 Å
Bi ×2 at 0.3177 0.6624 0.4343; neighbours 4 O at 2.03–2.33 Å
Bi ×2 at 0.4312 0.4659 0.6934; neighbours 6 O at 2.10–2.87 Å
Bi ×2 at 0.1516 0.3719 0.0711; neighbours 3 O at 2.05–2.07 Å
Bi ×2 at 0.0286 0.6977 0.5687; neighbours 5 O at 2.10–2.75 Å
Bi ×2 at 0.2015 0.9886 0.9394; neighbours 4 O at 2.04–2.52 Å
O ×2 at 0.4602 0.2980 0.4386; neighbours 4 Bi at 2.03–2.87 Å
O ×2 at 0.0690 0.6365 0.3552; neighbours 2 Mn at 2.10–2.46 Å, 2 Bi at 2.19–2.33 Å
O ×2 at 0.3533 0.2597 0.7505; neighbours 1 Bi at 2.12 Å, 3 Mn at 2.13–2.17 Å
O ×2 at 0.1811 0.2982 0.5450; neighbours 1 Mn at 2.14 Å, 3 Bi at 2.24–2.52 Å
O ×2 at 0.1141 0.9470 0.6778; neighbours 2 Bi at 2.10–2.52 Å, 2 Mn at 2.15–2.27 Å
O ×2 at 0.4345 0.0850 0.9325; neighbours 1 Bi at 2.05 Å, 3 Mn at 2.16–2.31 Å
O ×2 at 0.1719 0.9799 0.4077; neighbours 1 Bi at 2.05 Å, 3 Mn at 2.19–2.33 Å
O ×2 at 0.3051 0.8113 0.6197; neighbours 2 Bi at 2.08–2.33 Å, 2 Mn at 2.17–2.19 Å
O ×2 at 0.0477 0.2760 0.8517; neighbours 1 Bi at 2.05 Å, 3 Mn at 2.12–2.33 Å
O ×2 at 0.4143 0.8457 0.3618; neighbours 1 Bi at 2.03 Å, 2 Mn at 2.07–2.10 Å
O ×2 at 0.2030 0.5967 0.0655; neighbours 1 Bi at 2.07 Å, 3 Mn at 2.17–2.50 Å
O ×2 at 0.3555 0.6089 0.8247; neighbours 3 Mn at 2.05–2.21 Å, 1 Bi at 2.10 Å
O ×2 at 0.6180 0.5745 0.9328; neighbours 2 Bi at 2.07–2.45 Å, 2 Mn at 2.21 Å
O ×2 at 0.6942 0.9865 0.8381; neighbours 2 Mn at 2.17–2.25 Å, 2 Bi at 2.24 Å
O ×2 at 0.8335 0.2405 0.1495; neighbours 2 Bi at 2.04–2.75 Å, 2 Mn at 2.11–2.40 Å
Volume 133.0 Å³ per formula unit, formation energy -314 kcal/mol

ZnPd5Se
Space group P4/mmm (No. 123), 7 atoms in the conventional cell
Cell: a = 3.935 Å, c = 6.872 Å
Zn ×1 at 0.0000 0.0000 0.0000; neighbours 12 Pd at 2.72–2.78 Å
Pd ×4 at 0.5000 0.0000 0.2739; neighbours 2 Se at 2.51 Å, 2 Pd at 2.72 Å, 2 Zn at 2.72 Å
Pd ×1 at 0.5000 0.5000 0.0000; neighbours 8 Pd at 2.72 Å, 4 Zn at 2.78 Å
Se ×1 at 0.5000 0.5000 0.5000; neighbours 8 Pd at 2.51 Å
Volume 106.4 Å³ per formula unit, formation energy -60 kcal/mol

Crystal structure (±3 kJ/mol per atom)

### Li6CrO6
Space group Cc (No. 9), 52 atoms in the conventional cell
Cell: a = 9.679 Å, b = 5.569 Å, c = 10.595 Å, β = 90.32 °
Li ×4 at 0.7198 0.7374 0.6755
Li ×4 at 0.8329 0.8240 0.1883
Li ×4 at 0.6594 0.6494 0.2728
Li ×4 at 0.6800 0.0381 0.3999
Li ×4 at 0.8614 0.5178 0.8999
Li ×4 at 0.9960 0.5590 0.6761
Cr ×4 at 0.5114 0.4905 0.5162
O ×4 at 0.8700 0.8679 0.9705
O ×4 at 0.6509 0.6286 0.4632
O ×4 at 0.6710 0.9708 0.2338
O ×4 at 0.8253 0.4938 0.7334
O ×4 at 0.5140 0.4933 0.1715
O ×4 at 0.5091 0.7973 0.9763
Volume 142.8 Å³ per formula unit, formation energy −2492 kJ/mol